## Crystal structures (computed, from a machine-learned potential, ±0.07 eV/atom)

### MgAc2Tl
Space group Fm-3m (No. 225), 16 atoms in the conventional cell
Cell: a = 8.127 Å
Ac ×8 at 0.2500 0.7500 0.2500; neighbours 4 Mg at 3.52 Å, 4 Tl at 3.52 Å, 6 Ac at 4.06 Å
Mg ×4 at 0.5000 0.0000 0.0000; neighbours 8 Ac at 3.52 Å
Tl ×4 at 0.5000 0.5000 0.0000; neighbours 8 Ac at 3.52 Å
Volume 134.2 Å³ per formula unit, formation energy -0.299 eV/atom

### Mg2YbAc
Space group Fm-3m (No. 225), 16 atoms in the conventional cell
Cell: a = 8.023 Å
Ac ×4 at 0.0000 0.0000 0.0000; neighbours 8 Mg at 3.47 Å, 6 Yb at 4.01 Å
Yb ×4 at 0.5000 0.5000 0.5000; neighbours 8 Mg at 3.47 Å, 6 Ac at 4.01 Å
Mg ×8 at 0.2500 0.2500 0.7500; neighbours 4 Yb at 3.47 Å, 4 Ac at 3.47 Å
Volume 129.1 Å³ per formula unit, formation energy -0.084 eV/atom

## Lowest-energy products of mixtures of solids, 0 K

AcN + NH3: no products of lower energy found

MnF2 + DyF3: no products of lower energy found

Er2Se3 + Mn: no products of lower energy found

Li2O + Ag: no products of lower energy found

2 CsCl + MoCl4 → Cs2MoCl6
Formation energies (eV): CsCl -4.60; MoCl4 -4.80; Cs2MoCl6 -15.37.
ΔE = 1×(-15.37) − 2×(-4.60) − 1×(-4.80) = -1.37 ± 0.07 eV

GeS2 + PdS → PdGeS3
Formation energies (eV): GeS2 -1.322; PdS -0.881; PdGeS3 -2.235.
ΔE = 1×(-2.235) − 1×(-1.322) − 1×(-0.881) ≈ -0.03 ± 0.11 eV

Be3N2 + GaN: no products of lower energy found

GeF4 + YF3: no products of lower energy found

AcN + Sm -> Ac + SmN
Formation energies (kcal/mol): AcN -54; Sm 0; Ac 0; SmN -76.
ΔE = 1×(0) + 1×(-76) − 1×(-54) − 1×(0) = -22 ± 6 kcal/mol

TcCl4 + PCl5: no products of lower energy found

Nb2O5 + Eu2O3 -> 2 EuNbO4
Formation energies (kcal/mol): Nb2O5 -459; Eu2O3 -398; EuNbO4 -452.
ΔE = 2×(-452) − 1×(-459) − 1×(-398) = -47 ± 5 kcal/mol

MgS + CuS: no products of lower energy found

AcN + SmN: no products of lower energy found
HgF2 + RbF ⟶ RbHgF3   −20 ± 4 kJ/mol
SiO2 + SnO2: no products of lower energy found

AcN + TbN: no products of lower energy found

3 NiSe + 2 Ho ⟶ 3 Ni + Ho2Se3
Formation energies (kJ/mol): NiSe -78.4; Ho 0.0; Ni 0.0; Ho2Se3 -1037.9.
ΔE = 3×(0.0) + 1×(-1037.9) − 3×(-78.4) − 2×(0.0) ≈ -803 ± 30 kJ/mol

DyBr3 + Ni: no products of lower energy found

AcN + NH3: no products of lower energy found
Rh2S3 + 3 Zn → 2 Rh + 3 ZnS   -78 ± 6 kcal/mol
3 EuF3 + Ho → 3 EuF2 + HoF3   -118 ± 6 kcal/mol
EuI2 + InI3: no products of lower energy found

## Polymorphs of AcNd3 (±3 kJ/mol)

a) I4/mmm, 141.3 Å³ per formula unit, energy above the lowest 0.0 kJ/mol; a = 5.214 Å, c = 10.397 Å
   Ac (0.000, 0.000, 0.000): 14 Nd at 3.68–5.20 Å, 4 Ac at 5.21 Å
   Nd (0.500, 0.000, 0.750): 8 Nd at 3.68 Å, 4 Ac at 3.68 Å
   Nd (0.500, 0.500, 0.000): 8 Nd at 3.68 Å, 6 Ac at 3.69–5.20 Å
b) P6_3/mmc, 143.2 Å³ per formula unit, energy above the lowest 0.5 kJ/mol; a = 7.452 Å, c = 5.954 Å
   Ac (0.667, 0.333, 0.250): 12 Nd at 3.70–3.73 Å, 6 Ac at 5.23 Å
   Nd (0.325, 0.163, 0.750): 8 Nd at 3.64–3.81 Å, 4 Ac at 3.70–3.73 Å

## Lowest-energy products of mixtures of solids, 0 K

Ac2O3 + 5 Mg → 2 MgAc + 3 MgO   -21 ± 5 kcal/mol
MgSe + Pr2Se3: no products of lower energy found